Crystal structure (computed, from a machine-learned potential, ±0.05 eV per atom)

### Eu2Os3B5
Space group C2 (No. 5), 20 atoms in the conventional cell
Cell: a = 10.682 Å, b = 4.075 Å, c = 7.976 Å, β = 124.77 °
Eu ×4 at 0.8356 0.2191 0.2339; neighbours 9 B at 2.72–3.49 Å, 8 Os at 3.13–4.15 Å, 5 Eu at 3.65–4.07 Å
B ×2 at 0.0000 0.7232 0.5000; neighbours 2 Os at 1.97 Å, 4 Eu at 2.72–2.75 Å
B ×4 at 0.1439 0.2189 0.3134; neighbours 1 B at 1.74 Å, 4 Os at 2.12–2.25 Å, 4 Eu at 2.98–3.49 Å
B ×4 at 0.9733 0.4967 0.8797; neighbours 2 B at 1.66–1.74 Å, 3 Os at 2.11–2.22 Å, 3 Eu at 2.89–3.36 Å
Os ×4 at 0.8654 0.7348 0.5951; neighbours 5 B at 1.97–2.25 Å, 3 Os at 2.87–2.90 Å, 5 Eu at 3.13–3.43 Å
Os ×2 at 0.0000 0.0026 0.0000; neighbours 6 B at 2.18–2.24 Å, 2 Os at 2.90 Å, 6 Eu at 3.17–4.15 Å
Volume 142.6 Å³ per formula unit, formation energy -3.10 eV per formula unit


Crystal structures (±5 kJ/mol per atom)

### Eu3Rh8B6
Space group Fmmm (No. 69), 68 atoms in the conventional cell
Cell: a = 5.526 Å, b = 9.829 Å, c = 17.060 Å
Eu ×8 at 0.5000 0.0000 0.8180; neighbours 8 B at 2.98–3.32 Å, 11 Rh at 3.05–3.95 Å, 3 Eu at 3.10–3.61 Å
Eu ×4 at 0.0000 0.0000 0.5000; neighbours 2 Eu at 3.10 Å, 12 Rh at 3.13–3.17 Å, 6 B at 3.21–3.29 Å
B ×8 at 0.5000 0.3343 0.0000; neighbours 6 Rh at 2.16–2.20 Å, 3 Eu at 3.21–3.29 Å
B ×16 at 0.5000 0.3375 0.8298; neighbours 5 Rh at 2.12–2.19 Å, 4 Eu at 2.98–3.32 Å
Rh ×16 at 0.2500 0.2500 0.9153; neighbours 4 B at 2.16–2.19 Å, 6 Rh at 2.76–2.89 Å, 4 Eu at 3.17–3.27 Å
Rh ×8 at 0.2500 0.2500 0.7500; neighbours 4 B at 2.12 Å, 4 Rh at 2.76–2.82 Å, 4 Eu at 3.05 Å
Rh ×8 at 0.0000 0.5000 0.5867; neighbours 4 B at 2.14–2.20 Å, 5 Rh at 2.82–2.96 Å, 5 Eu at 3.13–3.95 Å
Volume 231.6 Å³ per formula unit, formation energy -975 kJ/mol

### Eu2Rh5B4
Space group Fmmm (No. 69), 44 atoms in the conventional cell
Cell: a = 5.497 Å, b = 9.905 Å, c = 11.215 Å
Eu ×8 at 0.0000 0.0000 0.8572; neighbours 8 B at 3.02–3.35 Å, 11 Rh at 3.08–4.01 Å, 3 Eu at 3.20–3.65 Å
B ×16 at 0.0000 0.3375 0.8707; neighbours 5 Rh at 2.11–2.18 Å, 4 Eu at 3.02–3.35 Å
Rh ×8 at 0.7500 0.2500 0.0000; neighbours 4 B at 2.18 Å, 6 Rh at 2.75–2.83 Å, 4 Eu at 3.25 Å
Rh ×8 at 0.2500 0.2500 0.7500; neighbours 4 B at 2.11 Å, 4 Rh at 2.75–2.80 Å, 4 Eu at 3.08 Å
Rh ×4 at 0.5000 0.5000 0.5000; neighbours 4 B at 2.17 Å, 4 Rh at 2.83 Å, 6 Eu at 3.18–4.01 Å
Volume 152.6 Å³ per formula unit, formation energy -628 kJ/mol